Relaxed crystal structure (computed, ±0.05 eV/atom)

Ho5NiPb3
Space group P6_3/mcm (No. 193), 18 atoms in the conventional cell
Cell: a = 9.001 Å, c = 6.535 Å
Ho ×6 at 0.0000 0.7567 0.7500
Ho ×4 at 0.3333 0.6667 0.5000
Ni ×2 at 0.0000 0.0000 0.0000
Pb ×6 at 0.3969 0.3969 0.2500
Volume 229.3 Å³ per formula unit, formation energy -0.689 eV/atom